Relaxed crystal structures (computed, ±0.05 eV/atom)

Tm3Ga2Ge3
Space group I4cm (No. 108), 32 atoms in the conventional cell
Cell: a = 7.673 Å, c = 10.849 Å
Tm ×8 at 0.6618 0.1618 0.5035
Tm ×4 at 0.5000 0.5000 0.2379
Ga ×8 at 0.1387 0.6387 0.3179
Ge ×4 at 0.5000 0.5000 0.9867
Ge ×8 at 0.3507 0.8507 0.1914
Volume 159.7 Å³ per formula unit, formation energy -0.778 eV/atom
Same arrangement of atoms: U3Ga2Si3, U3Ga2Ge3, U3Al2Si3, U3Al2Ge3

Li2V3WO8
Space group P31c (No. 159), 28 atoms in the conventional cell
Cell: a = 5.844 Å, c = 9.567 Å
Li ×2 at 0.3333 0.6667 0.9012
Li ×2 at 0.0000 0.0000 0.9912
V ×6 at 0.1744 0.8317 0.2143
W ×2 at 0.3333 0.6667 0.4878
O ×6 at 0.1643 0.8251 0.5934
O ×6 at 0.0376 0.5138 0.3456
O ×2 at 0.3333 0.6667 0.1036
O ×2 at 0.0000 0.0000 0.3066
Volume 141.5 Å³ per formula unit, formation energy -2.408 eV/atom
Same arrangement of atoms: Li2V3SbO8

BaSn3S4
Space group Pm (No. 6), 8 atoms in the conventional cell
Cell: a = 4.430 Å, b = 4.067 Å, c = 11.449 Å, β = 91.28 °
Ba ×1 at 0.3913 0.5000 0.6055
Sn ×1 at 0.1752 0.5000 0.0963
Sn ×1 at 0.6494 0.0000 0.3625
Sn ×1 at 0.8527 0.0000 0.8861
S ×1 at 0.4697 0.5000 0.8818
S ×1 at 0.0200 0.5000 0.3554
S ×1 at 0.5460 0.0000 0.1466
S ×1 at 0.8958 0.0000 0.6658
Volume 206.2 Å³ per formula unit, formation energy -0.991 eV/atom

* * *

Relaxed crystal structure (±5 kJ/mol per atom)

K2MnH4Cl4O2
Space group I-42m (No. 121), 26 atoms in the conventional cell
Cell: a = 7.309 Å, c = 8.063 Å
K ×4; neighbours 8 Cl at 3.27–3.29 Å
Mn ×2; neighbours 2 O at 2.16 Å, 4 Cl at 2.52 Å
H ×8; neighbours 1 O at 0.97 Å
Cl ×8; neighbours 1 Mn at 2.52 Å, 4 K at 3.27–3.29 Å
O ×4; neighbours 2 H at 0.97 Å, 1 Mn at 2.16 Å
Volume 215.4 Å³ per formula unit, formation energy −2027 kJ/mol